# Crystal structures (computed, machine-learned potential, ±1.2 kcal/mol per atom)

### Li8Mn3VP6O24
Space group P1 (No. 1), 42 atoms in the conventional cell
Cell: a = 8.251 Å, b = 8.317 Å, c = 9.143 Å, α = 116.06 °, β = 90.92 °, γ = 119.60 °
Li ×1; neighbours 4 O at 1.87–2.14 Å
Li ×1; neighbours 4 O at 1.91–2.07 Å
Li ×1; neighbours 4 O at 1.86–2.43 Å
Li ×1; neighbours 4 O at 1.88–2.20 Å
Li ×1; neighbours 4 O at 1.89–2.11 Å
Li ×1; neighbours 3 O at 1.85–1.93 Å
Li ×1; neighbours 4 O at 1.91–2.04 Å
Li ×1; neighbours 4 O at 1.86–2.08 Å
Mn ×1; neighbours 6 O at 2.06–2.29 Å
Mn ×1; neighbours 6 O at 2.06–2.26 Å
Mn ×1; neighbours 6 O at 1.90–2.19 Å
V ×1; neighbours 6 O at 1.94–2.08 Å
P ×1; neighbours 4 O at 1.51–1.58 Å
P ×1; neighbours 4 O at 1.49–1.56 Å
P ×1; neighbours 4 O at 1.51–1.57 Å
P ×1; neighbours 4 O at 1.51–1.57 Å
P ×1; neighbours 4 O at 1.49–1.57 Å
P ×1; neighbours 4 O at 1.51–1.58 Å
O ×1; neighbours 1 P at 1.58 Å, 2 Li at 1.95–2.04 Å, 1 Mn at 1.99 Å
O ×1; neighbours 1 P at 1.56 Å, 1 Li at 1.92 Å, 1 V at 1.94 Å
O ×1; neighbours 1 P at 1.55 Å, 2 Li at 2.01–2.20 Å, 1 V at 2.04 Å
O ×1; neighbours 1 P at 1.56 Å, 2 Li at 1.89–2.08 Å, 1 Mn at 2.19 Å
O ×1; neighbours 1 P at 1.57 Å, 1 Mn at 1.92 Å, 1 Li at 1.95 Å
O ×1; neighbours 1 P at 1.54 Å, 2 Li at 1.91–2.01 Å, 1 Mn at 2.26 Å
O ×1; neighbours 1 P at 1.51 Å, 1 Li at 2.02 Å, 1 Mn at 2.15 Å
O ×1; neighbours 1 P at 1.49 Å, 1 Mn at 2.06 Å
O ×1; neighbours 1 P at 1.54 Å, 1 Li at 1.89 Å, 1 V at 1.98 Å
O ×1; neighbours 1 P at 1.52 Å, 1 Li at 1.87 Å, 1 Mn at 2.23 Å
O ×1; neighbours 1 P at 1.51 Å, 1 Li at 1.89 Å, 1 Mn at 2.22 Å
O ×1; neighbours 1 P at 1.52 Å, 1 Li at 1.86 Å, 1 Mn at 2.22 Å
O ×1; neighbours 1 P at 1.52 Å, 1 Li at 1.85 Å, 1 Mn at 2.22 Å
O ×1; neighbours 1 P at 1.51 Å, 1 Li at 1.88 Å, 1 Mn at 2.23 Å
O ×1; neighbours 1 P at 1.52 Å, 1 Li at 1.86 Å, 1 Mn at 2.20 Å
O ×1; neighbours 1 P at 1.55 Å, 1 Li at 1.89 Å, 1 Mn at 1.96 Å
O ×1; neighbours 1 P at 1.49 Å, 1 Mn at 2.06 Å
O ×1; neighbours 1 P at 1.51 Å, 1 Li at 2.09 Å, 1 Mn at 2.11 Å
O ×1; neighbours 1 P at 1.54 Å, 2 Li at 1.91–2.11 Å, 1 Mn at 2.29 Å
O ×1; neighbours 1 P at 1.57 Å, 2 Li at 1.94–2.43 Å, 1 V at 1.98 Å
O ×1; neighbours 1 P at 1.57 Å, 2 Li at 1.93–2.14 Å, 1 V at 2.08 Å
O ×1; neighbours 1 P at 1.54 Å, 2 Li at 1.96–2.07 Å, 1 Mn at 2.15 Å
O ×1; neighbours 1 P at 1.56 Å, 1 Mn at 1.90 Å, 1 Li at 1.92 Å
O ×1; neighbours 1 P at 1.58 Å, 2 Li at 1.94–2.07 Å, 1 V at 2.03 Å
Volume 467.7 Å³ per formula unit, formation energy -2489 kcal/mol

### Li2Mn3B3O9
Space group P1 (No. 1), 34 atoms in the conventional cell
Cell: a = 5.190 Å, b = 5.703 Å, c = 12.978 Å, α = 96.85 °, β = 90.60 °, γ = 113.28 °
Li ×1; neighbours 4 O at 1.83–2.05 Å
Li ×1; neighbours 4 O at 1.86–1.96 Å
Li ×1; neighbours 4 O at 1.88–2.02 Å
Li ×1; neighbours 4 O at 1.92–2.05 Å
Mn ×1; neighbours 5 O at 2.05–2.19 Å
Mn ×1; neighbours 5 O at 1.91–1.99 Å
Mn ×1; neighbours 5 O at 1.92–2.11 Å
Mn ×1; neighbours 5 O at 2.02–2.23 Å
Mn ×1; neighbours 5 O at 2.08–2.21 Å
Mn ×1; neighbours 5 O at 2.07–2.30 Å
B ×1; neighbours 3 O at 1.36–1.39 Å
B ×1; neighbours 3 O at 1.33–1.42 Å
B ×1; neighbours 3 O at 1.36–1.39 Å
B ×1; neighbours 3 O at 1.37–1.39 Å
B ×1; neighbours 3 O at 1.37–1.39 Å
B ×1; neighbours 3 O at 1.33–1.41 Å
O ×1; neighbours 1 B at 1.39 Å, 1 Li at 2.05 Å, 2 Mn at 2.11–2.23 Å
O ×1; neighbours 1 B at 1.38 Å, 2 Mn at 1.91–2.05 Å
O ×1; neighbours 1 B at 1.42 Å, 1 Li at 1.92 Å, 2 Mn at 1.93–2.19 Å
O ×1; neighbours 1 B at 1.36 Å, 2 Li at 1.92–1.99 Å, 1 Mn at 2.10 Å
O ×1; neighbours 1 B at 1.33 Å, 1 Li at 1.95 Å, 1 Mn at 2.10 Å
O ×1; neighbours 1 B at 1.39 Å, 2 Mn at 1.93–2.11 Å
O ×1; neighbours 1 B at 1.36 Å, 2 Mn at 1.99–2.14 Å
O ×1; neighbours 1 B at 1.37 Å, 2 Mn at 2.08 Å
O ×1; neighbours 1 B at 1.38 Å, 1 Mn at 1.92 Å, 1 Li at 1.96 Å
O ×1; neighbours 1 B at 1.38 Å, 2 Li at 1.88–1.98 Å, 1 Mn at 2.02 Å
O ×1; neighbours 1 B at 1.39 Å, 2 Mn at 1.96–2.15 Å, 1 Li at 1.96 Å
O ×1; neighbours 1 B at 1.39 Å, 1 Li at 1.92 Å, 2 Mn at 2.09–2.30 Å
O ×1; neighbours 1 B at 1.41 Å, 2 Mn at 1.95–2.23 Å, 1 Li at 2.02 Å
O ×1; neighbours 1 B at 1.37 Å, 1 Li at 1.86 Å, 1 Mn at 1.95 Å
O ×1; neighbours 1 B at 1.33 Å, 1 Li at 1.83 Å, 1 Mn at 2.08 Å
O ×1; neighbours 1 B at 1.39 Å, 1 Li at 1.93 Å, 2 Mn at 2.13–2.16 Å
O ×1; neighbours 1 B at 1.38 Å, 1 Li at 1.91 Å, 2 Mn at 2.07–2.21 Å
O ×1; neighbours 1 B at 1.41 Å, 2 Mn at 1.98–2.12 Å, 1 Li at 2.05 Å
Volume 174.8 Å³ per formula unit, formation energy -944 kcal/mol

### Co2ZnGe
Space group Fm-3m (No. 225), 16 atoms in the conventional cell
Cell: a = 5.718 Å
Zn ×4; neighbours 8 Co at 2.48 Å, 6 Ge at 2.86 Å
Co ×8; neighbours 4 Zn at 2.48 Å, 4 Ge at 2.48 Å, 6 Co at 2.86 Å
Ge ×4; neighbours 8 Co at 2.48 Å, 6 Zn at 2.86 Å
Volume 46.7 Å³ per formula unit, formation energy -16 kcal/mol
Same arrangement of atoms: GdAg2Cd, MgTmCd2, HfNbTc2, Er2IrCu

* * *

# Crystal structures (±0.05 eV/atom)

### Tb3AlFeS7
Space group P6_3 (No. 173), 24 atoms in the conventional cell
Cell: a = 9.587 Å, c = 6.080 Å
Tb ×6 at 0.3773 0.1528 0.7124; neighbours 8 S at 2.75–3.70 Å
Al ×2 at 0.3333 0.6667 0.6367; neighbours 4 S at 2.22–2.24 Å
Fe ×2 at 0.0000 0.0000 0.5314; neighbours 6 S at 2.48–2.56 Å
S ×2 at 0.3333 0.6667 0.0012; neighbours 1 Al at 2.22 Å, 3 Tb at 2.75 Å
S ×6 at 0.0904 0.5206 0.4829; neighbours 1 Al at 2.24 Å, 3 Tb at 2.75–2.97 Å
S ×6 at 0.1389 0.2410 0.7919; neighbours 2 Fe at 2.48–2.56 Å, 4 Tb at 2.76–3.70 Å
Volume 242.0 Å³ per formula unit, formation energy -1.871 eV/atom

### NdH3C3O6
Space group R3m (No. 160), 39 atoms in the conventional cell
Cell: a = 10.531 Å, c = 4.045 Å
Nd ×3 at 0.0000 0.0000 0.8624; neighbours 9 O at 2.44–2.55 Å
H ×9 at 0.8391 0.6782 0.3978; neighbours 1 C at 1.09 Å
C ×9 at 0.0269 0.5135 0.9874; neighbours 1 H at 1.09 Å, 2 O at 1.25–1.27 Å
O ×9 at 0.8661 0.7321 0.8823; neighbours 1 C at 1.25 Å, 1 Nd at 2.44 Å
O ×9 at 0.1645 0.5822 0.0317; neighbours 1 C at 1.27 Å, 2 Nd at 2.53–2.55 Å
Volume 129.5 Å³ per formula unit, formation energy -1.607 eV/atom

### NaGaGeP2SO12
Space group Cc (No. 9), 72 atoms in the conventional cell
Cell: a = 14.388 Å, b = 8.272 Å, c = 8.594 Å, β = 123.75 °
Na ×4 at 0.7513 0.7639 0.4942; neighbours 6 O at 2.33–2.50 Å
Ga ×4 at 0.1032 0.2622 0.0657; neighbours 6 O at 1.84–2.05 Å
Ge ×4 at 0.8943 0.7515 0.9381; neighbours 6 O at 1.82–1.94 Å
P ×4 at 0.9967 0.4598 0.2542; neighbours 4 O at 1.50–1.54 Å
P ×4 at 0.8587 0.8972 0.2516; neighbours 4 O at 1.49–1.55 Å
S ×4 at 0.1456 0.8902 0.2494; neighbours 4 O at 1.44–1.48 Å
O ×4 at 0.9250 0.5687 0.0811; neighbours 1 P at 1.54 Å, 1 Ge at 1.84 Å
O ×4 at 0.0463 0.8254 0.0758; neighbours 1 S at 1.48 Å, 1 Ge at 1.92 Å
O ×4 at 0.8567 0.8743 0.0709; neighbours 1 P at 1.55 Å, 1 Ge at 1.82 Å
O ×4 at 0.0760 0.4482 0.9301; neighbours 1 P at 1.50 Å, 1 Ga at 1.84 Å
O ×4 at 0.9612 0.1697 0.9227; neighbours 1 P at 1.49 Å, 1 Ga at 1.87 Å
O ×4 at 0.1447 0.1345 0.9147; neighbours 1 S at 1.44 Å, 1 Ga at 2.01 Å
O ×4 at 0.9091 0.6328 0.7702; neighbours 1 P at 1.54 Å, 1 Ge at 1.85 Å, 1 Na at 2.44 Å
O ×4 at 0.8565 0.9169 0.7668; neighbours 1 P at 1.54 Å, 1 Ge at 1.86 Å, 1 Na at 2.33 Å
O ×4 at 0.2381 0.2003 0.7615; neighbours 1 S at 1.48 Å, 1 Ge at 1.94 Å, 1 Na at 2.47 Å
O ×4 at 0.0694 0.3407 0.2347; neighbours 1 P at 1.51 Å, 1 Ga at 1.88 Å, 1 Na at 2.40 Å
O ×4 at 0.1596 0.0616 0.2339; neighbours 1 S at 1.45 Å, 1 Ga at 2.05 Å, 1 Na at 2.50 Å
O ×4 at 0.7575 0.8217 0.2344; neighbours 1 P at 1.52 Å, 1 Ga at 1.92 Å, 1 Na at 2.33 Å
Volume 212.6 Å³ per formula unit, formation energy -2.178 eV/atom

### Cu3AsS3
Space group I-43m (No. 217), 56 atoms in the conventional cell
Cell: a = 9.893 Å
Cu ×12 at 0.5000 0.0000 0.2500; neighbours 4 S at 2.29 Å
Cu ×12 at 0.5000 0.5000 0.6811; neighbours 2 S at 2.32 Å
As ×8 at 0.7619 0.7619 0.7619; neighbours 3 S at 2.24 Å
S ×24 at 0.6144 0.8514 0.6144; neighbours 1 As at 2.24 Å, 3 Cu at 2.29–2.32 Å
Volume 121.0 Å³ per formula unit, formation energy -0.266 eV/atom

### Li9Co5Mn2O16
Space group Cm (No. 8), 64 atoms in the conventional cell
Cell: a = 20.144 Å, b = 2.812 Å, c = 9.534 Å, β = 107.43 °
Li ×2 at 0.0640 0.0000 0.3257; neighbours 6 O at 2.01–2.21 Å
Li ×2 at 0.0636 0.5000 0.7995; neighbours 6 O at 2.02–2.16 Å
Li ×2 at 0.1977 0.5000 0.4389; neighbours 6 O at 1.91–2.27 Å
Li ×2 at 0.1904 0.0000 0.9368; neighbours 6 O at 1.96–2.18 Å
Li ×2 at 0.3112 0.0000 0.5491; neighbours 6 O at 1.90–2.23 Å
Li ×2 at 0.3089 0.5000 0.0815; neighbours 6 O at 2.00–2.24 Å
Li ×2 at 0.4327 0.5000 0.6717; neighbours 6 O at 1.98–2.20 Å
Li ×2 at 0.4351 0.0000 0.1999; neighbours 6 O at 1.90–2.17 Å
Li ×2 at 0.2547 0.0000 0.2606; neighbours 6 O at 1.95–2.15 Å
Mn ×2 at 0.4974 0.5000 0.9989; neighbours 6 O at 1.87–1.93 Å, 2 Mn at 2.81 Å
Mn ×2 at 0.1298 0.5000 0.1256; neighbours 6 O at 1.74–2.08 Å, 2 Mn at 2.81 Å
Co ×2 at 0.0002 0.5000 0.4998; neighbours 6 O at 1.90–1.93 Å
Co ×2 at 0.1255 0.0000 0.6233; neighbours 6 O at 1.91–1.93 Å
Co ×2 at 0.2500 0.5000 0.7496; neighbours 6 O at 1.91 Å
Co ×2 at 0.3730 0.5000 0.3747; neighbours 6 O at 1.85–1.99 Å
Co ×2 at 0.3735 0.0000 0.8753; neighbours 6 O at 1.88–1.96 Å
O ×2 at 0.0287 0.5000 0.1389; neighbours 3 Mn at 1.91–2.08 Å, 3 Li at 2.13–2.21 Å
O ×2 at 0.0327 0.0000 0.6416; neighbours 3 Co at 1.92 Å, 3 Li at 2.02–2.12 Å
O ×2 at 0.1506 0.0000 0.2621; neighbours 2 Mn at 1.88 Å, 4 Li at 2.01–2.18 Å
O ×2 at 0.1572 0.5000 0.7635; neighbours 3 Co at 1.91 Å, 3 Li at 2.02–2.12 Å
O ×2 at 0.2872 0.5000 0.4082; neighbours 1 Co at 1.85 Å, 5 Li at 1.90–1.96 Å
O ×2 at 0.2825 0.0000 0.8906; neighbours 3 Co at 1.88–1.92 Å, 3 Li at 2.03–2.23 Å
O ×2 at 0.4087 0.0000 0.5180; neighbours 3 Co at 1.90–1.94 Å, 3 Li at 1.98–2.07 Å
O ×2 at 0.4074 0.5000 0.0177; neighbours 1 Mn at 1.87 Å, 2 Co at 1.93 Å, 3 Li at 2.17–2.24 Å
O ×2 at 0.0932 0.5000 0.4833; neighbours 3 Co at 1.91 Å, 3 Li at 2.01–2.27 Å
O ×2 at 0.0898 0.0000 0.9793; neighbours 3 Mn at 1.93–1.97 Å, 3 Li at 2.16–2.18 Å
O ×2 at 0.2179 0.0000 0.6094; neighbours 3 Co at 1.91 Å, 3 Li at 2.09–2.12 Å
O ×2 at 0.2092 0.5000 0.0875; neighbours 1 Mn at 1.74 Å, 5 Li at 1.96–2.15 Å
O ×2 at 0.3432 0.5000 0.7384; neighbours 3 Co at 1.89–1.91 Å, 3 Li at 2.08–2.23 Å
O ×2 at 0.3470 0.0000 0.2342; neighbours 4 Li at 1.90–2.00 Å, 2 Co at 1.90 Å
O ×2 at 0.4676 0.0000 0.8566; neighbours 2 Mn at 1.92 Å, 1 Co at 1.96 Å, 3 Li at 2.16–2.20 Å
O ×2 at 0.4693 0.5000 0.3599; neighbours 3 Co at 1.91–1.99 Å, 3 Li at 2.03 Å
Volume 257.6 Å³ per formula unit, formation energy -1.876 eV/atom

### Ho
Space group Im-3m (No. 229), 2 atoms in the conventional cell
Cell: a = 3.938 Å
Ho ×2 at 0.0000 0.0000 0.0000; neighbours 14 Ho at 3.41–3.94 Å
Volume 30.5 Å³ per formula unit, formation energy 0.082 eV/atom

### K2MnS2O12
Space group P1 (No. 1), 34 atoms in the conventional cell
Cell: a = 6.919 Å, b = 7.520 Å, c = 10.285 Å, α = 87.67 °, β = 70.67 °, γ = 83.88 °
K ×1 at 0.3255 0.3814 0.9439; neighbours 9 O at 2.54–3.53 Å
K ×1 at 0.6888 0.6240 0.2004; neighbours 11 O at 2.73–3.52 Å
K ×1 at 0.8921 0.0751 0.3860; neighbours 10 O at 2.70–3.24 Å
K ×1 at 0.9356 0.7600 0.7264; neighbours 9 O at 2.64–3.48 Å
Mn ×1 at 0.8391 0.0602 0.0222; neighbours 5 O at 1.61–2.07 Å
Mn ×1 at 0.2761 0.2923 0.4909; neighbours 6 O at 1.84–2.51 Å
S ×1 at 0.9260 0.2990 0.7546; neighbours 4 O at 1.44–1.53 Å
S ×1 at 0.4568 0.9966 0.6721; neighbours 4 O at 1.44–1.58 Å
S ×1 at 0.1051 0.5460 0.2947; neighbours 4 O at 1.45–1.56 Å
S ×1 at 0.5163 0.1687 0.2313; neighbours 4 O at 1.44–1.51 Å
O ×1 at 0.8917 0.1280 0.8359; neighbours 1 S at 1.50 Å, 1 Mn at 1.89 Å, 1 K at 2.98 Å
O ×1 at 0.2961 0.8779 0.7047; neighbours 1 S at 1.44 Å, 1 K at 2.67 Å
O ×1 at 0.3071 0.5492 0.1899; neighbours 1 S at 1.46 Å, 2 K at 2.79–2.83 Å
O ×1 at 0.5892 0.2300 0.0833; neighbours 1 S at 1.51 Å, 1 Mn at 1.97 Å, 2 K at 2.80–3.46 Å
O ×1 at 0.7351 0.4077 0.7735; neighbours 1 S at 1.44 Å, 2 K at 2.82–3.07 Å
O ×1 at 0.6625 0.9035 0.6148; neighbours 1 S at 1.46 Å, 2 K at 2.64–2.73 Å
O ×1 at 0.1423 0.4954 0.4333; neighbours 1 S at 1.56 Å, 1 Mn at 1.88 Å, 1 K at 3.48 Å
O ×1 at 0.5363 0.3081 0.3231; neighbours 1 S at 1.49 Å, 1 Mn at 2.05 Å, 2 K at 2.78–3.10 Å
O ×1 at 0.0156 0.2284 0.6074; neighbours 1 S at 1.53 Å, 1 Mn at 1.90 Å, 1 K at 2.99 Å
O ×1 at 0.4402 0.1178 0.5464; neighbours 1 S at 1.58 Å, 1 Mn at 1.84 Å, 1 K at 3.00 Å
O ×1 at 0.9861 0.7196 0.3167; neighbours 1 S at 1.45 Å, 2 K at 2.75–2.86 Å
O ×1 at 0.6691 0.0114 0.2249; neighbours 1 S at 1.49 Å, 1 Mn at 2.07 Å, 2 K at 2.70–2.92 Å
O ×1 at 0.0802 0.3955 0.7807; neighbours 1 S at 1.45 Å, 2 K at 2.75–2.91 Å
O ×1 at 0.4404 0.1154 0.7824; neighbours 1 S at 1.44 Å, 1 K at 2.54 Å
O ×1 at 0.9891 0.4104 0.2656; neighbours 1 S at 1.46 Å, 3 K at 2.73–3.36 Å
O ×1 at 0.3059 0.1269 0.2811; neighbours 1 S at 1.44 Å, 1 Mn at 2.47 Å, 1 K at 2.77 Å
O ×1 at 0.0301 0.1297 0.0551; neighbours 1 Mn at 1.61 Å, 2 K at 2.86–3.24 Å
O ×1 at 0.3980 0.8729 0.0243; neighbours 1 O at 1.20 Å, 1 K at 3.49 Å
O ×1 at 0.4778 0.7574 0.9401; neighbours 1 O at 1.20 Å, 3 K at 3.12–3.52 Å
O ×1 at 0.8745 0.8465 0.9895; neighbours 1 Mn at 1.63 Å, 2 K at 2.69–2.73 Å
O ×1 at 0.2051 0.8550 0.4680; neighbours 1 O at 1.20 Å, 2 K at 2.81–2.91 Å
O ×1 at 0.4553 0.4952 0.5910; neighbours 1 O at 1.21 Å, 1 Mn at 2.51 Å, 1 K at 3.53 Å
O ×1 at 0.6307 0.5215 0.5278; neighbours 1 O at 1.21 Å, 1 K at 3.33 Å
O ×1 at 0.3801 0.7930 0.4179; neighbours 1 O at 1.20 Å, 1 K at 2.77 Å
Volume 251.0 Å³ per formula unit, formation energy -1.464 eV/atom

### Na3VO3
Space group P2_1/c (No. 14), 28 atoms in the conventional cell
Cell: a = 6.057 Å, b = 9.886 Å, c = 6.220 Å, β = 94.46 °
Na ×4 at 0.4233 0.7793 0.3997; neighbours 5 O at 2.35–2.71 Å
Na ×4 at 0.1664 0.0619 0.3763; neighbours 5 O at 2.26–2.80 Å
Na ×4 at 0.9765 0.3041 0.4837; neighbours 5 O at 2.31–2.66 Å
V ×4 at 0.3433 0.4813 0.3288; neighbours 4 O at 1.82–1.96 Å, 1 V at 2.76 Å
O ×4 at 0.3384 0.9484 0.1217; neighbours 2 V at 1.95 Å, 4 Na at 2.26–2.71 Å
O ×4 at 0.2259 0.3237 0.2196; neighbours 1 V at 1.82 Å, 5 Na at 2.32–2.80 Å
O ×4 at 0.2157 0.6201 0.1650; neighbours 1 V at 1.84 Å, 6 Na at 2.31–2.66 Å
Volume 92.8 Å³ per formula unit, formation energy -1.913 eV/atom